Relaxed crystal structures (computed, machine-learned potential, ±0.07 eV per atom)

### Tl4MgV4Te4O20
Space group P1 (No. 1), 33 atoms in the conventional cell
Cell: a = 7.223 Å, b = 7.567 Å, c = 8.892 Å, α = 94.03 °, β = 90.27 °, γ = 91.04 °
Mg ×1 at 0.9456 0.0577 0.9359; neighbours 5 O at 1.99–2.25 Å
Tl ×1 at 0.0797 0.8328 0.1748; neighbours 5 O at 2.65–2.98 Å
Tl ×1 at 0.5236 0.9020 0.3827; neighbours 5 O at 2.53–3.02 Å
Tl ×1 at 0.4850 0.3945 0.5840; neighbours 6 O at 2.70–3.09 Å
Tl ×1 at 0.9787 0.4471 0.8807; neighbours 6 O at 2.47–3.13 Å
V ×1 at 0.7168 0.7913 0.7651; neighbours 6 O at 1.69–2.19 Å
V ×1 at 0.7954 0.2929 0.2318; neighbours 6 O at 1.64–2.59 Å
V ×1 at 0.2083 0.7993 0.7495; neighbours 6 O at 1.68–2.15 Å
V ×1 at 0.2740 0.2732 0.2288; neighbours 6 O at 1.66–2.25 Å
Te ×1 at 0.0161 0.1102 0.5237; neighbours 4 O at 1.85–2.21 Å
Te ×1 at 0.9821 0.6051 0.4721; neighbours 4 O at 1.88–2.22 Å
Te ×1 at 0.4815 0.5974 0.0192; neighbours 4 O at 1.86–2.22 Å
Te ×1 at 0.4953 0.0969 0.9522; neighbours 4 O at 1.87–2.18 Å
O ×1 at 0.0351 0.2029 0.1458; neighbours 2 V at 1.92–2.01 Å, 1 Mg at 2.19 Å, 2 Tl at 2.85–3.13 Å
O ×1 at 0.8550 0.0138 0.3760; neighbours 1 Te at 1.85 Å, 2 Tl at 2.53–2.73 Å, 1 V at 2.59 Å
O ×1 at 0.9455 0.7682 0.8582; neighbours 2 V at 1.86–2.15 Å, 1 Mg at 2.25 Å, 2 Tl at 2.47–2.98 Å
O ×1 at 0.1352 0.5550 0.6346; neighbours 1 Te at 1.88 Å, 1 V at 2.10 Å, 2 Tl at 2.64–2.85 Å
O ×1 at 0.7567 0.0064 0.7344; neighbours 1 V at 1.69 Å, 1 Mg at 2.25 Å
O ×1 at 0.4306 0.7982 0.6960; neighbours 2 V at 1.68–2.16 Å, 1 Tl at 3.02 Å
O ×1 at 0.0933 0.8647 0.5662; neighbours 1 V at 1.93 Å, 2 Te at 2.01–2.22 Å
O ×1 at 0.8021 0.4980 0.1820; neighbours 1 V at 1.64 Å, 1 Tl at 2.98 Å
O ×1 at 0.5743 0.2645 0.2936; neighbours 2 V at 1.71–2.25 Å, 2 Tl at 2.78–2.92 Å
O ×1 at 0.3806 0.3526 0.0271; neighbours 2 Te at 1.98–2.18 Å, 1 V at 2.08 Å
O ×1 at 0.7289 0.1709 0.0375; neighbours 1 Te at 1.91 Å, 1 V at 1.95 Å, 1 Mg at 1.99 Å
O ×1 at 0.6226 0.5397 0.8484; neighbours 1 Te at 1.86 Å, 1 V at 2.19 Å, 2 Tl at 2.70 Å
O ×1 at 0.2612 0.6627 0.9214; neighbours 1 Te at 1.90 Å, 1 V at 1.94 Å, 2 Tl at 2.60–2.85 Å
O ×1 at 0.6015 0.8555 0.9615; neighbours 1 V at 1.97 Å, 2 Te at 2.00–2.22 Å
O ×1 at 0.2319 0.1359 0.4077; neighbours 1 Te at 1.89 Å, 1 V at 1.98 Å, 2 Tl at 2.78–3.01 Å
O ×1 at 0.2640 0.4812 0.3011; neighbours 1 V at 1.66 Å, 1 Tl at 3.09 Å
O ×1 at 0.3682 0.0418 0.1256; neighbours 1 Te at 1.87 Å, 1 V at 2.05 Å, 2 Tl at 2.65–2.82 Å
O ×1 at 0.1869 0.0105 0.8308; neighbours 1 V at 1.72 Å, 1 Mg at 2.01 Å
O ×1 at 0.7607 0.6478 0.5790; neighbours 1 Te at 1.89 Å, 1 V at 1.95 Å, 1 Tl at 2.74 Å
O ×1 at 0.9121 0.3522 0.4297; neighbours 1 V at 1.97 Å, 2 Te at 1.98–2.21 Å
Volume 484.7 Å³ per formula unit, formation energy -55.53 eV per formula unit

### Pa3Hg
Space group Pm-3m (No. 221), 4 atoms in the conventional cell
Cell: a = 4.598 Å
Pa ×3 at 0.5000 0.0000 0.0000; neighbours 14 Pa at 3.25–4.60 Å, 4 Hg at 3.25 Å
Hg ×1 at 0.5000 0.5000 0.5000; neighbours 12 Pa at 3.25 Å
Volume 97.2 Å³ per formula unit, formation energy -0.14 eV per formula unit
Same arrangement of atoms: Sm3In, Tm3Pb, U3In, NdTh3

* * *

Relaxed crystal structures (±0.05 eV/atom)

### MgLu2S4
Space group Pca2_1 (No. 29), 56 atoms in the conventional cell
Cell: a = 12.382 Å, b = 7.365 Å, c = 12.531 Å
Lu ×4 at 0.1075 0.8787 0.6856
Lu ×4 at 0.1299 0.3785 0.3265
Lu ×4 at 0.1323 0.6248 0.9896
Lu ×4 at 0.1331 0.1249 0.9891
Mg ×4 at 0.1065 0.3735 0.6892
Mg ×4 at 0.1282 0.8728 0.3223
S ×4 at 0.0118 0.8765 0.8770
S ×4 at 0.0360 0.3756 0.1315
S ×4 at 0.0169 0.3729 0.8714
S ×4 at 0.0410 0.8728 0.1357
S ×4 at 0.2141 0.8744 0.5056
S ×4 at 0.2144 0.3753 0.5183
S ×4 at 0.2301 0.1247 0.7778
S ×4 at 0.2286 0.6268 0.7775
Volume 142.8 Å³ per formula unit, formation energy -2.165 eV/atom

---

### SrMn2Sb2
Space group P-3m1 (No. 164), 5 atoms in the conventional cell
Cell: a = 4.595 Å, c = 7.713 Å
Sr ×1 at 0.0000 0.0000 0.0000
Mn ×2 at 0.6667 0.3333 0.3799
Sb ×2 at 0.6667 0.3333 0.7379
Volume 141.0 Å³ per formula unit, formation energy -0.633 eV/atom
Same arrangement of atoms: CaZn2P2, SrCd2P2, MgAl2C2, Mg2SmSb2